Crystal structures (computed, ±0.05 eV/atom)

### MgNi2Sb4O12
Space group Cm (No. 8), 38 atoms in the conventional cell
Cell: a = 7.862 Å, b = 6.508 Å, c = 9.386 Å, β = 92.19 °
Mg ×2 at 0.7172 0.5000 0.4991
Ni ×2 at 0.5599 0.5000 0.0085
Ni ×2 at 0.0430 0.5000 0.4900
Sb ×2 at 0.9916 0.5000 0.1662
Sb ×2 at 0.4198 0.5000 0.7007
Sb ×2 at 0.9852 0.5000 0.8424
Sb ×2 at 0.4389 0.5000 0.3152
O ×2 at 0.8529 0.5000 0.3283
O ×2 at 0.1972 0.5000 0.3157
O ×2 at 0.8496 0.5000 0.6672
O ×4 at 0.9820 0.8028 0.8541
O ×4 at 0.9987 0.1922 0.1651
O ×2 at 0.1463 0.5000 0.0091
O ×4 at 0.0294 0.8075 0.4580
O ×2 at 0.8174 0.5000 0.0038
O ×2 at 0.1698 0.5000 0.6993
Volume 239.9 Å³ per formula unit, formation energy -1.533 eV/atom

---

### Fe2C
Space group Pnma (No. 62), 12 atoms in the conventional cell
Cell: a = 6.100 Å, b = 2.632 Å, c = 6.558 Å
Fe ×4 at 0.8259 0.2500 0.5276
Fe ×4 at 0.5099 0.7500 0.6800
C ×4 at 0.7653 0.7500 0.3170
Volume 26.3 Å³ per formula unit, formation energy 0.240 eV/atom

---

### MgPr2S4
Space group Pnma (No. 62), 28 atoms in the conventional cell
Cell: a = 13.778 Å, b = 8.176 Å, c = 6.597 Å
Pr ×4 at 0.0000 0.0000 0.5000
Pr ×4 at 0.2276 0.7500 0.9855
Mg ×4 at 0.0983 0.2500 0.9184
S ×8 at 0.1714 0.0183 0.7386
S ×4 at 0.0642 0.7500 0.2387
S ×4 at 0.0908 0.2500 0.2796
Volume 185.8 Å³ per formula unit, formation energy -2.128 eV/atom

---

### Tl3AsF6
Space group P1 (No. 1), 10 atoms in the conventional cell
Cell: a = 6.233 Å, b = 6.289 Å, c = 6.551 Å, α = 113.06 °, β = 92.64 °, γ = 119.10 °
Tl ×1 at 0.6836 0.3884 0.1487
Tl ×1 at 0.4547 0.9266 0.4086
Tl ×1 at 0.1892 0.4216 0.6113
As ×1 at 0.9409 0.9010 0.8862
F ×1 at 0.7132 0.5426 0.7459
F ×1 at 0.3340 0.4525 0.2677
F ×1 at 0.6321 0.9021 0.7688
F ×1 at 0.1515 0.8214 0.0064
F ×1 at 0.0660 0.7092 0.5197
F ×1 at 0.8349 0.9346 0.1366
Volume 197.3 Å³ per formula unit, formation energy -1.903 eV/atom

---

### NbS2
Space group Amm2 (No. 38), 6 atoms in the conventional cell
Cell: a = 3.544 Å, b = 3.184 Å, c = 9.270 Å
Nb ×2 at 0.5000 0.5000 0.4650
S ×2 at 0.5000 0.5000 0.1584
S ×2 at 0.0000 0.0000 0.3706
Volume 52.3 Å³ per formula unit, formation energy -0.899 eV/atom

---

### NdFe4Ga8
Space group I4/mmm (No. 139), 26 atoms in the conventional cell
Cell: a = 8.752 Å, c = 5.062 Å
Nd ×2 at 0.5000 0.5000 0.5000
Ga ×8 at 0.5000 0.8416 0.5000
Ga ×8 at 0.5000 0.2748 0.0000
Fe ×8 at 0.7500 0.7500 0.7500
Volume 193.9 Å³ per formula unit, formation energy -0.315 eV/atom

---

### LiMnSiO4
Space group P-1 (No. 2), 28 atoms in the conventional cell
Cell: a = 5.575 Å, b = 6.114 Å, c = 9.172 Å, α = 77.50 °, β = 80.41 °, γ = 76.16 °
Li ×2 at 0.7000 0.3576 0.9300
Li ×2 at 0.2284 0.4440 0.7711
Mn ×2 at 0.3025 0.9351 0.7795
Mn ×2 at 0.7857 0.1585 0.5873
Si ×2 at 0.8145 0.8384 0.9095
Si ×2 at 0.6767 0.7095 0.5377
O ×2 at 0.6098 0.7047 0.8849
O ×2 at 0.1085 0.7035 0.8835
O ×2 at 0.2332 0.1309 0.9162
O ×2 at 0.8019 0.0892 0.7991
O ×2 at 0.8660 0.8507 0.5714
O ×2 at 0.3841 0.7743 0.6133
O ×2 at 0.7881 0.4488 0.5965
O ×2 at 0.3641 0.2164 0.6402
Volume 73.5 Å³ per formula unit, formation energy -2.547 eV/atom

---

### Na9Mg5Ta7P18O72
Space group P1 (No. 1), 111 atoms in the conventional cell
Cell: a = 8.651 Å, b = 8.670 Å, c = 21.929 Å, α = 89.62 °, β = 89.89 °, γ = 60.12 °
Na: neighbours 6 to 8 O at 2.29–2.85 Å
Mg: neighbours 6 O at 1.93–2.10 Å
Ta: neighbours 6 O at 1.89–2.09 Å
P: neighbours 4 O at 1.46–1.62 Å
O: neighbours 1 P at 1.46–1.62 Å, 0 to 1 Mg at 1.93–2.10 Å, 0 to 2 Na at 2.29–2.85 Å, 0 to 1 Ta at 1.89–2.09 Å
Volume 1426.1 Å³ per formula unit, formation energy -2.756 eV/atom

* * *

Fe4H12C15O31
Space group Im-3 (No. 204), 124 atoms in the conventional cell
Cell: a = 11.579 Å
Fe ×8 at 0.2500 0.2500 0.7500; neighbours 6 O at 2.00 Å
H ×24 at 0.7806 0.6849 0.0000; neighbours 1 C at 1.09 Å
C ×24 at 0.2317 0.2658 0.5000; neighbours 1 H at 1.09 Å, 2 O at 1.26 Å
C ×6 at 0.5000 0.0000 0.5000; neighbours 2 O at 1.16 Å
O ×48 at 0.2047 0.3112 0.5949; neighbours 1 C at 1.26 Å, 1 Fe at 2.00 Å
O ×12 at 0.8998 0.5000 0.0000; neighbours 1 C at 1.16 Å
O ×2 at 0.5000 0.5000 0.5000
Volume 776.2 Å³ per formula unit, formation energy -1.088 eV/atom

LiMnF4
Space group I4_1/a (No. 88), 96 atoms in the conventional cell, origin choice 2
Cell: a = 13.406 Å, c = 5.830 Å
Li ×16 at 0.3760 0.6257 0.5034; neighbours 6 F at 1.98–2.09 Å
Mn ×16 at 0.1261 0.8742 0.5089; neighbours 6 F at 1.82–2.11 Å
F ×16 at 0.2183 0.8782 0.2687; neighbours 2 Mn at 1.87–2.11 Å, 1 Li at 2.03 Å
F ×16 at 0.3790 0.7809 0.4820; neighbours 1 Mn at 1.82 Å, 2 Li at 1.98–2.08 Å
F ×16 at 0.3790 0.9700 0.4854; neighbours 1 Mn at 1.83 Å, 2 Li at 1.99–2.09 Å
F ×16 at 0.4671 0.1218 0.7713; neighbours 2 Mn at 1.87–2.11 Å, 1 Li at 2.02 Å
Volume 65.5 Å³ per formula unit, formation energy -2.915 eV/atom

LiZnAs
Space group F-43m (No. 216), 12 atoms in the conventional cell
Cell: a = 5.900 Å
Li ×4 at 0.5000 0.0000 0.5000; neighbours 4 As at 2.55 Å, 6 Zn at 2.95 Å
Zn ×4 at 0.5000 0.0000 0.0000; neighbours 4 As at 2.55 Å, 6 Li at 2.95 Å
As ×4 at 0.2500 0.2500 0.7500; neighbours 4 Li at 2.55 Å, 4 Zn at 2.55 Å
Volume 51.3 Å³ per formula unit, formation energy -0.624 eV/atom

CsOsRe2Se4Cl3
Space group Cc (No. 9), 88 atoms in the conventional cell
Cell: a = 9.786 Å, b = 17.001 Å, c = 14.038 Å, β = 90.43 °
Cs ×4 at 0.0011 0.9995 0.4998; neighbours 6 Cl at 3.42–3.44 Å, 6 Se at 4.21–4.28 Å
Cs ×4 at 0.4980 0.8333 0.2502; neighbours 8 Se at 3.64–3.97 Å, 6 Cl at 3.85–3.95 Å
Re ×4 at 0.9246 0.5891 0.3249; neighbours 1 Cl at 2.39 Å, 4 Se at 2.50–2.52 Å, 2 Re at 2.61 Å, 2 Os at 2.62 Å
Re ×4 at 0.1544 0.6668 0.3263; neighbours 1 Cl at 2.40 Å, 4 Se at 2.50–2.52 Å, 2 Re at 2.60 Å, 2 Os at 2.63 Å
Re ×4 at 0.5776 0.7565 0.6750; neighbours 1 Cl at 2.39 Å, 4 Se at 2.50–2.52 Å, 2 Re at 2.60 Å, 2 Os at 2.63 Å
Re ×4 at 0.3458 0.8323 0.6739; neighbours 1 Cl at 2.39 Å, 4 Se at 2.50–2.52 Å, 2 Re at 2.61 Å, 2 Os at 2.61 Å
Os ×4 at 0.9215 0.7435 0.3274; neighbours 1 Cl at 2.39 Å, 4 Se at 2.48–2.50 Å, 4 Re at 2.61–2.64 Å
Os ×4 at 0.5767 0.9110 0.6725; neighbours 1 Cl at 2.39 Å, 4 Se at 2.48–2.50 Å, 4 Re at 2.62–2.64 Å
Se ×4 at 0.9999 0.6662 0.4677; neighbours 1 Os at 2.49 Å, 2 Re at 2.50 Å, 1 Cs at 3.97 Å
Se ×4 at 0.4997 0.8331 0.5323; neighbours 1 Os at 2.48 Å, 2 Re at 2.50 Å, 1 Cs at 3.96 Å
Se ×4 at 0.7060 0.6656 0.3243; neighbours 1 Os at 2.49 Å, 2 Re at 2.50–2.52 Å, 2 Cs at 3.65–4.26 Å
Se ×4 at 0.1515 0.5196 0.3210; neighbours 1 Os at 2.50 Å, 2 Re at 2.50 Å, 2 Cs at 3.64–4.24 Å
Se ×4 at 0.1427 0.8146 0.3264; neighbours 1 Os at 2.48 Å, 2 Re at 2.52 Å, 2 Cs at 3.66–4.22 Å
Se ×4 at 0.7943 0.8363 0.6761; neighbours 1 Os at 2.48 Å, 2 Re at 2.52 Å, 2 Cs at 3.65–4.24 Å
Se ×4 at 0.3518 0.9796 0.6734; neighbours 1 Os at 2.49 Å, 2 Re at 2.50–2.52 Å, 2 Cs at 3.65–4.21 Å
Se ×4 at 0.3545 0.6845 0.6789; neighbours 1 Os at 2.50 Å, 2 Re at 2.50 Å, 2 Cs at 3.65–4.28 Å
Cl ×4 at 0.8131 0.8418 0.4220; neighbours 1 Os at 2.39 Å, 2 Cs at 3.43–3.90 Å
Cl ×4 at 0.3302 0.9847 0.4182; neighbours 1 Re at 2.39 Å, 2 Cs at 3.44–3.86 Å
Cl ×4 at 0.3579 0.6718 0.4221; neighbours 1 Re at 2.40 Å, 2 Cs at 3.42–3.91 Å
Cl ×4 at 0.6866 0.6572 0.5815; neighbours 1 Re at 2.39 Å, 2 Cs at 3.43–3.85 Å
Cl ×4 at 0.1699 0.5139 0.5767; neighbours 1 Os at 2.39 Å, 2 Cs at 3.43–3.95 Å
Cl ×4 at 0.1414 0.8272 0.5795; neighbours 1 Re at 2.39 Å, 2 Cs at 3.42–3.90 Å
Volume 291.9 Å³ per formula unit, formation energy -0.871 eV/atom